## Mixtures of solids and their lowest-energy products at 0 K (calculated, machine-learned potential)

2 PtSe2 + 3 Sn → SnSe2 + 2 SnPtSe   -2.73 ± 0.3 eV
Lu2Se3 + Fe: no products of lower energy found
5 Cr2O3 + 6 Ta → 10 Cr + 3 Ta2O5   -5.70 ± 0.6 eV
PbTe + HfTe2: no products of lower energy found
ReO2 + Hg: no products of lower energy found
TmCl3 + EuCl3: no products of lower energy found

PtSe2 + ThSe2: no products of lower energy found

Er2Se3 + Hg: no products of lower energy found

AsF5 + SnF4: no products of lower energy found

HoI3 + SbI3: no products of lower energy found

RbCl + BCl3: no products of lower energy found

Ce2Se3 + CdSe: no products of lower energy found

GaBr3 + HBr: no products of lower energy found

3 Ag2Te + 2 Pr = 6 Ag + Pr2Te3
Formation energies (kJ/mol): Ag2Te -33; Pr 0; Ag 0; Pr2Te3 -830.
ΔE = 6×(0) + 1×(-830) − 3×(-33) − 2×(0) = -731 ± 40 kJ/mol

## Pt selenides (±0.03 eV per atom of the compound)

{"compound": "Pt5Se4", "Se per Pt": "0.80", "formation energy per Pt (eV)": "-0.51", "formation energy per Se (eV)": "-0.64"}
{"compound": "PtSe2", "Se per Pt": "2.00", "formation energy per Pt (eV)": "-1.18", "formation energy per Se (eV)": "-0.59"}

## APtSi in I4_1md (No. 109): A = La, Ce, Pr, Nd, Sm and Gd (±5 kJ/mol per atom)

compound  a (Å)  c (Å)   A–Pt distance (Å)  formation energy from the elements (kJ/mol)
LaPtSi    4.250  14.435  3.17               -323
CePtSi    4.167  14.493  3.16               -339
PrPtSi    4.178  14.379  3.15               -332
NdPtSi    4.158  14.361  3.14               -333
SmPtSi    4.126  14.307  3.13               -336
GdPtSi    4.099  14.283  3.12               -333

## EPt2Si2 in I4/mmm (No. 139): E = La, Nd, Gd, Dy, Er, Tm and Lu (±0.05 eV/atom)

- LaPt2Si2: a 4.303 Å, c 9.871 Å, volume per formula unit 91.4 Å³, shortest distance from E 3.27 Å, formation energy from the elements -1.043 eV/atom
- NdPt2Si2: a 4.257 Å, c 9.797 Å, volume per formula unit 88.8 Å³, shortest distance from E 3.25 Å, formation energy from the elements -1.033 eV/atom
- GdPt2Si2: a 4.222 Å, c 9.789 Å, volume per formula unit 87.3 Å³, shortest distance from E 3.23 Å, formation energy from the elements -0.993 eV/atom
- DyPt2Si2: a 4.199 Å, c 9.806 Å, volume per formula unit 86.4 Å³, shortest distance from E 3.23 Å, formation energy from the elements -0.981 eV/atom
- ErPt2Si2: a 4.169 Å, c 9.871 Å, volume per formula unit 85.8 Å³, shortest distance from E 3.23 Å, formation energy from the elements -0.952 eV/atom
- TmPt2Si2: a 4.146 Å, c 9.961 Å, volume per formula unit 85.6 Å³, shortest distance from E 3.21 Å, formation energy from the elements -0.932 eV/atom
- LuPt2Si2: a 4.103 Å, c 10.079 Å, volume per formula unit 84.8 Å³, shortest distance from E 3.19 Å, formation energy from the elements -0.892 eV/atom

## RPt2Si2 in P4/nmm (No. 129): R = La, Ce, Nd, Sm and Gd

compound,a (Å),c (Å),R–Si distance (Å),energy of formation (eV/atom)
LaPt2Si2,4.262,9.840,3.21,-1.106
CePt2Si2,4.226,9.789,3.20,-1.138
NdPt2Si2,4.206,9.800,3.19,-1.117
SmPt2Si2,4.183,9.795,3.18,-1.109
GdPt2Si2,4.158,9.823,3.17,-1.094